Crystal structures (calculated, ±0.7 kcal/mol per atom)

### Li4Co2NiMnO8
Space group Cm (No. 8), 32 atoms in the conventional cell
Cell: a = 9.519 Å, b = 2.827 Å, c = 9.903 Å, β = 99.90 °
Li ×2 at 0.5013 0.5000 0.0075; neighbours 6 O at 1.96–2.16 Å
Li ×2 at 0.9962 0.5000 0.2433; neighbours 6 O at 2.01–2.30 Å
Li ×2 at 0.9964 0.0000 0.4813; neighbours 6 O at 1.97–2.30 Å
Li ×2 at 0.9997 0.5000 0.7597; neighbours 6 O at 2.03–2.13 Å
Mn ×2 at 0.7482 0.0000 0.6269; neighbours 6 O at 1.83–1.95 Å
Co ×2 at 0.7507 0.5000 0.8774; neighbours 6 O at 1.88–1.94 Å
Co ×2 at 0.7511 0.0000 0.1224; neighbours 6 O at 1.91–1.94 Å
Ni ×2 at 0.7508 0.5000 0.3707; neighbours 6 O at 2.00–2.13 Å
O ×2 at 0.6387 0.5000 0.1789; neighbours 2 Co at 1.91 Å, 3 Li at 1.96–2.13 Å, 1 Ni at 2.01 Å
O ×2 at 0.6348 0.0000 0.4572; neighbours 1 Mn at 1.83 Å, 3 Li at 1.97–2.30 Å, 2 Ni at 2.07 Å
O ×2 at 0.6403 0.5000 0.6935; neighbours 2 Mn at 1.93 Å, 1 Co at 1.94 Å, 3 Li at 2.13–2.30 Å
O ×2 at 0.6423 0.0000 0.9378; neighbours 3 Co at 1.91–1.94 Å, 3 Li at 2.03–2.14 Å
O ×2 at 0.8627 0.5000 0.5762; neighbours 2 Mn at 1.90 Å, 3 Li at 2.05–2.22 Å, 1 Ni at 2.13 Å
O ×2 at 0.8599 0.0000 0.8120; neighbours 2 Co at 1.93 Å, 1 Mn at 1.95 Å, 3 Li at 2.07–2.16 Å
O ×2 at 0.8587 0.5000 0.0552; neighbours 3 Co at 1.88–1.93 Å, 3 Li at 2.07 Å
O ×2 at 0.8683 0.0000 0.3000; neighbours 1 Co at 1.91 Å, 3 Li at 1.99–2.01 Å, 2 Ni at 2.00 Å
Volume 131.3 Å³ per formula unit, formation energy -679 kcal/mol

### Li4Co2NiMnO8
Space group Cm (No. 8), 32 atoms in the conventional cell
Cell: a = 5.004 Å, b = 2.797 Å, c = 18.923 Å, β = 96.89 °
Li ×2 at 0.5132 0.5000 0.9971; neighbours 6 O at 2.06–2.17 Å
Li ×2 at 0.2585 0.5000 0.2454; neighbours 6 O at 2.06–2.11 Å
Li ×2 at 0.4789 0.0000 0.5061; neighbours 6 O at 2.06–2.14 Å
Li ×2 at 0.7476 0.5000 0.7515; neighbours 6 O at 2.07–2.14 Å
Mn ×2 at 0.6175 0.5000 0.3762; neighbours 6 O at 1.91–2.18 Å, 2 Mn at 2.80 Å
Co ×2 at 0.3620 0.5000 0.6285; neighbours 6 O at 1.92–1.94 Å
Co ×2 at 0.6340 0.0000 0.8737; neighbours 6 O at 1.92–1.94 Å
Ni ×2 at 0.3874 0.0000 0.1215; neighbours 6 O at 1.89–2.09 Å
O ×2 at 0.2210 0.5000 0.0648; neighbours 3 Ni at 1.89–2.09 Å, 3 Li at 2.06–2.09 Å
O ×2 at 0.4607 0.0000 0.3157; neighbours 3 Mn at 1.91–2.17 Å, 3 Li at 2.10 Å
O ×2 at 0.6687 0.5000 0.5749; neighbours 3 Co at 1.92–1.94 Å, 3 Li at 2.06–2.14 Å
O ×2 at 0.4408 0.5000 0.8201; neighbours 3 Co at 1.92–1.94 Å, 3 Li at 2.07–2.13 Å
O ×2 at 0.5536 0.5000 0.1785; neighbours 3 Ni at 1.90–2.09 Å, 3 Li at 2.06–2.07 Å
O ×2 at 0.2737 0.5000 0.4370; neighbours 3 Mn at 1.92–2.18 Å, 3 Li at 2.09 Å
O ×2 at 0.5552 0.0000 0.6819; neighbours 3 Co at 1.92–1.94 Å, 3 Li at 2.08–2.14 Å
O ×2 at 0.8273 0.5000 0.9270; neighbours 3 Co at 1.92–1.94 Å, 3 Li at 2.07–2.17 Å
Volume 131.5 Å³ per formula unit, formation energy -668 kcal/mol

### Li9Co5Mn2O16
Space group Pm (No. 6), 32 atoms in the conventional cell
Cell: a = 5.726 Å, b = 2.811 Å, c = 16.364 Å, β = 91.16 °
Li ×1 at 0.7445 0.0000 0.1299; neighbours 6 O at 1.96–2.13 Å
Li ×1 at 0.2523 0.0000 0.3787; neighbours 6 O at 2.02–2.14 Å
Li ×1 at 0.7333 0.0000 0.6321; neighbours 6 O at 1.95–2.32 Å
Li ×1 at 0.0056 0.5000 0.2497; neighbours 6 O at 2.02–2.12 Å
Li ×1 at 0.4960 0.5000 0.5056; neighbours 6 O at 1.89–2.19 Å
Li ×1 at 0.0037 0.5000 0.7374; neighbours 5 O at 1.98–2.05 Å
Li ×1 at 0.2629 0.0000 0.8604; neighbours 5 O at 2.01–2.17 Å
Li ×1 at 0.5001 0.5000 0.9925; neighbours 6 O at 1.88–2.38 Å
Li ×1 at 0.4927 0.5000 0.7428; neighbours 6 O at 1.99–2.20 Å
Mn ×1 at 0.9984 0.5000 0.0047; neighbours 6 O at 1.81–2.00 Å, 2 Mn at 2.81 Å
Mn ×1 at 0.7516 0.0000 0.3759; neighbours 6 O at 1.88–1.94 Å, 2 Mn at 2.81 Å
Co ×1 at 0.4989 0.5000 0.2531; neighbours 6 O at 1.89–1.94 Å
Co ×1 at 0.0023 0.5000 0.4984; neighbours 6 O at 1.87–1.98 Å
Co ×1 at 0.2513 0.0000 0.6236; neighbours 6 O at 1.81–2.00 Å
Co ×1 at 0.7381 0.0000 0.8571; neighbours 6 O at 1.75–2.52 Å
Co ×1 at 0.2519 0.0000 0.1311; neighbours 6 O at 1.91 Å
O ×1 at 0.7785 0.0000 0.0107; neighbours 2 Mn at 1.89 Å, 3 Li at 1.96–2.14 Å, 1 Co at 2.52 Å
O ×1 at 0.2739 0.0000 0.2483; neighbours 3 Co at 1.91 Å, 3 Li at 2.08–2.14 Å
O ×1 at 0.7702 0.0000 0.4909; neighbours 1 Mn at 1.88 Å, 2 Co at 1.94 Å, 3 Li at 2.12–2.32 Å
O ×1 at 0.0247 0.5000 0.1267; neighbours 2 Co at 1.92 Å, 1 Mn at 2.00 Å, 3 Li at 2.02–2.13 Å
O ×1 at 0.5178 0.5000 0.3718; neighbours 2 Mn at 1.94 Å, 1 Co at 1.94 Å, 3 Li at 2.08–2.19 Å
O ×1 at 0.0200 0.5000 0.6126; neighbours 3 Co at 1.87–1.94 Å, 3 Li at 2.05–2.19 Å
O ×1 at 0.2470 0.0000 0.7344; neighbours 1 Co at 1.81 Å, 5 Li at 1.98–2.06 Å
O ×1 at 0.5090 0.5000 0.8775; neighbours 4 Li at 1.88–2.20 Å, 2 Co at 1.96 Å
O ×1 at 0.7300 0.0000 0.2579; neighbours 2 Co at 1.93 Å, 1 Mn at 1.93 Å, 3 Li at 2.10–2.12 Å
O ×1 at 0.2256 0.0000 0.5016; neighbours 3 Co at 1.90–2.00 Å, 3 Li at 2.02–2.09 Å
O ×1 at 0.7613 0.0000 0.7508; neighbours 1 Co at 1.75 Å, 5 Li at 1.95–2.09 Å
O ×1 at 0.9840 0.5000 0.3774; neighbours 2 Mn at 1.94 Å, 1 Co at 1.98 Å, 3 Li at 2.08 Å
O ×1 at 0.4737 0.5000 0.6206; neighbours 4 Li at 1.89–2.05 Å, 2 Co at 1.90 Å
O ×1 at 0.9920 0.5000 0.8940; neighbours 1 Mn at 1.81 Å, 2 Co at 2.10 Å, 2 Li at 2.17 Å
O ×1 at 0.2306 0.0000 0.0145; neighbours 1 Co at 1.91 Å, 2 Mn at 1.94 Å, 2 Li at 2.12 Å
O ×1 at 0.4781 0.5000 0.1377; neighbours 3 Co at 1.89–1.91 Å, 3 Li at 2.08–2.38 Å
Volume 263.4 Å³ per formula unit, formation energy -1355 kcal/mol

### Li7Co3Mn2O12
Space group P2/m (No. 10), 24 atoms in the conventional cell
Cell: a = 7.962 Å, b = 2.813 Å, c = 9.423 Å, β = 114.22 °
Li ×1 at 0.0000 0.0000 0.0000; neighbours 6 O at 2.08 Å
Li ×1 at 0.5000 0.5000 0.5000; neighbours 6 O at 1.98–2.10 Å
Li ×1 at 0.0000 0.5000 0.5000; neighbours 6 O at 2.01–2.05 Å
Li ×2 at 0.6800 0.0000 0.3335; neighbours 6 O at 2.03–2.16 Å
Li ×2 at 0.1687 0.5000 0.8297; neighbours 6 O at 1.96–2.14 Å
Mn ×2 at 0.8408 0.0000 0.6650; neighbours 6 O at 1.78–2.00 Å, 2 Mn at 2.81 Å
Co ×1 at 0.5000 0.0000 0.0000; neighbours 6 O at 1.91 Å
Co ×2 at 0.3363 0.5000 0.1677; neighbours 6 O at 1.90–1.92 Å
O ×2 at 0.7568 0.5000 0.5181; neighbours 2 Mn at 1.89 Å, 4 Li at 1.98–2.12 Å
O ×2 at 0.2691 0.0000 0.0176; neighbours 3 Co at 1.91 Å, 3 Li at 2.08–2.14 Å
O ×2 at 0.9323 0.0000 0.3278; neighbours 1 Mn at 1.78 Å, 5 Li at 1.96–2.05 Å
O ×2 at 0.4336 0.5000 0.8486; neighbours 3 Co at 1.90–1.92 Å, 3 Li at 2.04–2.11 Å
O ×2 at 0.1009 0.5000 0.1791; neighbours 1 Co at 1.92 Å, 2 Mn at 1.95 Å, 3 Li at 2.09–2.11 Å
O ×2 at 0.5983 0.0000 0.6814; neighbours 2 Co at 1.91 Å, 1 Mn at 2.00 Å, 3 Li at 2.10–2.16 Å
Volume 192.5 Å³ per formula unit, formation energy -1086 kcal/mol